Mixtures of solids and their lowest-energy products at 0 K (computed)

5 P2S3 + 3 Dy2S3 ⟶ 4 P + 6 DyPS4   -81 ± 30 kcal/mol
3 HfTe2 + 4 Ho ⟶ 3 Hf + 2 Ho2Te3   -174 ± 11 kcal/mol


P2S3 + 2 Bi ⟶ 2 P + Bi2S3   -42 ± 20 kJ/mol
YI3 + RhI3: no products of lower energy found
Hf3N4 + Mn ⟶ 2 HfN + MnHfN2   -3 ± 60 kJ/mol
TiO2 + Rb2O ⟶ Rb2TiO3   -243 ± 10 kJ/mol
2 TiS2 + 3 P2S5 ⟶ P2S7 + 2 TiP2S6   -46 ± 60 kJ/mol
BeBr2 + WBr6: no products of lower energy found
Sc2Se3 + PuSe2: no products of lower energy found
BiBr3 + TcBr4: no products of lower energy found
EuF2 + YF3: no products of lower energy found
CeS2 + Rb ⟶ RbCeS2   -216 ± 13 kJ/mol